# LaZ3S6 in P2_1/m (No. 11): Z = Ho, Er, Tm and Lu (computed, ±3 kJ/mol per atom)

compound  a (Å)   b (Å)  c (Å)   β (°)  formation energy from the elements (kJ/mol)
LaHo3S6   10.973  3.994  11.294  108.6  -2356
LaEr3S6   10.954  3.979  11.263  108.6  -2365
LaTm3S6   10.926  3.967  11.231  108.7  -2343
LaLu3S6   10.902  3.928  11.160  109.0  -2329